Crystal structures (calculated, machine-learned potential, ±0.05 eV/atom)

### K2AgCeCl6
Space group Fm-3m (No. 225), 40 atoms in the conventional cell
Cell: a = 10.758 Å
K ×8 at 0.2500 0.2500 0.2500; neighbours 12 Cl at 3.80 Å
Ce ×4 at 0.0000 0.0000 0.0000; neighbours 6 Cl at 2.71 Å
Ag ×4 at 0.5000 0.0000 0.0000; neighbours 6 Cl at 2.67 Å
Cl ×24 at 0.7484 0.0000 0.0000; neighbours 1 Ag at 2.67 Å, 1 Ce at 2.71 Å, 4 K at 3.80 Å
Volume 311.3 Å³ per formula unit, formation energy -2.040 eV/atom
Same arrangement of atoms: Sr2MgReO6, Cs2SmAuCl6, Ca2ZnMoO6, Cs2TbAuCl6

### ZnH4BP2NO8
Space group P-1 (No. 2), 34 atoms in the conventional cell
Cell: a = 7.375 Å, b = 7.670 Å, c = 7.731 Å, α = 61.28 °, β = 77.04 °, γ = 64.98 °
Zn ×2 at 0.8092 0.7481 0.5475; neighbours 4 O at 1.93–1.95 Å
B ×2 at 0.6956 0.0819 0.0005; neighbours 4 O at 1.46–1.47 Å
P ×2 at 0.5399 0.0899 0.6989; neighbours 4 O at 1.51–1.56 Å
P ×2 at 0.0274 0.7275 0.1643; neighbours 4 O at 1.50–1.56 Å
H ×2 at 0.3989 0.4928 0.7336; neighbours 1 N at 1.02 Å
H ×2 at 0.8474 0.4401 0.2226; neighbours 1 N at 1.03 Å
H ×2 at 0.7204 0.3539 0.1454; neighbours 1 N at 1.03 Å
H ×2 at 0.2466 0.7483 0.6154; neighbours 1 N at 1.03 Å
N ×2 at 0.7299 0.3889 0.2547; neighbours 4 H at 1.02 Å
O ×2 at 0.1622 0.1327 0.9642; neighbours 1 B at 1.46 Å, 1 P at 1.56 Å
O ×2 at 0.0106 0.7756 0.3352; neighbours 1 P at 1.50 Å, 1 Zn at 1.95 Å
O ×2 at 0.2693 0.0097 0.3971; neighbours 1 P at 1.51 Å, 1 Zn at 1.93 Å
O ×2 at 0.5813 0.1763 0.8244; neighbours 1 B at 1.46 Å, 1 P at 1.55 Å
O ×2 at 0.9389 0.5010 0.7836; neighbours 1 P at 1.51 Å, 1 Zn at 1.94 Å
O ×2 at 0.7917 0.2259 0.9741; neighbours 1 B at 1.46 Å, 1 P at 1.56 Å
O ×2 at 0.6081 0.7172 0.4527; neighbours 1 P at 1.52 Å, 1 Zn at 1.94 Å
O ×2 at 0.5529 0.0830 0.1677; neighbours 1 B at 1.47 Å, 1 P at 1.56 Å
Volume 173.7 Å³ per formula unit, formation energy -1.914 eV/atom